# Relaxed crystal structures (calculated, ±0.03 eV per atom)

### Li7VO5F
Space group P1 (No. 1), 14 atoms in the conventional cell
Cell: a = 5.320 Å, b = 5.407 Å, c = 5.662 Å, α = 92.52 °, β = 115.30 °, γ = 117.23 °
Li ×1 at 0.1073 0.2310 0.6496; neighbours 4 O at 1.87–2.01 Å
Li ×1 at 0.2311 0.4560 0.3011; neighbours 1 F at 1.82 Å, 3 O at 1.91–2.13 Å
Li ×1 at 0.7083 0.3310 0.0404; neighbours 1 F at 1.99 Å, 5 O at 2.04–2.48 Å
Li ×1 at 0.4049 0.8534 0.0813; neighbours 3 O at 1.87–1.92 Å
Li ×1 at 0.7804 0.4652 0.6317; neighbours 3 O at 1.82–2.09 Å, 1 F at 1.86 Å
Li ×1 at 0.3958 0.9060 0.6005; neighbours 4 O at 1.87–2.11 Å
Li ×1 at 0.8845 0.7846 0.3754; neighbours 1 F at 1.80 Å, 3 O at 1.84–1.92 Å
V ×1 at 0.9006 0.9115 0.9511; neighbours 5 O at 1.73–1.99 Å
O ×1 at 0.8723 0.0839 0.2392; neighbours 5 Li at 1.84–2.04 Å, 1 V at 1.94 Å
O ×1 at 0.8408 0.1977 0.7940; neighbours 4 Li at 1.82–2.04 Å, 1 V at 1.90 Å
O ×1 at 0.5223 0.6011 0.7370; neighbours 1 V at 1.73 Å, 5 Li at 2.01–2.48 Å
O ×1 at 0.1170 0.7472 0.2165; neighbours 5 Li at 1.87–2.06 Å, 1 V at 1.99 Å
O ×1 at 0.1391 0.9070 0.7675; neighbours 6 Li at 1.87–2.48 Å, 1 V at 1.96 Å
F ×1 at 0.5367 0.4201 0.2622; neighbours 4 Li at 1.80–1.99 Å
Volume 125.0 Å³ per formula unit, formation energy -32.84 eV per formula unit

### LiV2OF5
Space group P1 (No. 1), 27 atoms in the conventional cell
Cell: a = 5.115 Å, b = 5.435 Å, c = 11.287 Å, α = 81.01 °, β = 77.04 °, γ = 89.99 °
Li ×1 at 0.2824 0.8438 0.4718; neighbours 5 F at 1.91–2.31 Å, 1 O at 1.93 Å
Li ×1 at 0.0713 0.6553 0.8129; neighbours 5 F at 1.88–2.36 Å, 1 O at 1.90 Å
Li ×1 at 0.9517 0.4961 0.1457; neighbours 4 F at 1.86–2.29 Å, 1 O at 1.89 Å
V ×1 at 0.1597 0.1665 0.6654; neighbours 6 F at 1.89–2.00 Å
V ×1 at 0.3361 0.3375 0.3172; neighbours 1 O at 1.78 Å, 5 F at 1.96–2.08 Å
V ×1 at 0.5108 0.4983 0.9951; neighbours 2 O at 1.85–1.93 Å, 4 F at 2.00–2.05 Å
V ×1 at 0.6590 0.6531 0.6711; neighbours 2 O at 1.86–1.91 Å, 4 F at 1.99–2.05 Å
V ×1 at 0.0059 0.0017 0.0043; neighbours 6 F at 1.90–2.00 Å
V ×1 at 0.8191 0.8140 0.3519; neighbours 1 O at 1.79 Å, 5 F at 1.93–2.07 Å
O ×1 at 0.3027 0.4188 0.1620; neighbours 2 V at 1.78–1.93 Å, 1 Li at 1.89 Å
O ×1 at 0.6993 0.5797 0.8328; neighbours 2 V at 1.85 Å, 1 Li at 1.90 Å
O ×1 at 0.6208 0.7356 0.5053; neighbours 2 V at 1.79–1.91 Å, 1 Li at 1.93 Å
F ×1 at 0.6913 0.5298 0.2862; neighbours 1 Li at 1.86 Å, 2 V at 1.98–2.03 Å
F ×1 at 0.8129 0.3000 0.0481; neighbours 1 Li at 1.89 Å, 2 V at 1.97–2.03 Å
F ×1 at 0.5248 0.0260 0.3067; neighbours 2 V at 1.96–2.00 Å, 1 Li at 2.09 Å
F ×1 at 0.6858 0.7886 0.0416; neighbours 2 V at 1.93–2.01 Å
F ×1 at 0.3568 0.2288 0.5002; neighbours 2 V at 1.89–2.08 Å, 1 Li at 2.21 Å
F ×1 at 0.9664 0.0664 0.8357; neighbours 2 V at 1.94 Å, 1 Li at 2.34 Å
F ×1 at 0.1420 0.6180 0.3853; neighbours 1 Li at 1.91 Å, 2 V at 1.98–2.04 Å
F ×1 at 0.0135 0.8571 0.6252; neighbours 2 Li at 1.97–2.31 Å, 2 V at 2.00–2.05 Å
F ×1 at 0.0118 0.1042 0.3731; neighbours 2 V at 1.93–2.01 Å, 1 Li at 2.31 Å
F ×1 at 0.8687 0.3568 0.6296; neighbours 2 V at 1.89–1.99 Å
F ×1 at 0.0258 0.8872 0.1696; neighbours 2 V at 1.90–2.07 Å, 1 Li at 2.23 Å
F ×1 at 0.3301 0.1976 0.9615; neighbours 2 V at 1.90–2.00 Å
F ×1 at 0.4278 0.9440 0.7124; neighbours 2 V at 1.94–2.02 Å, 1 Li at 2.36 Å
F ×1 at 0.1895 0.6949 0.9580; neighbours 2 Li at 1.91–2.29 Å, 2 V at 2.00–2.05 Å
F ×1 at 0.3043 0.4577 0.7170; neighbours 1 Li at 1.88 Å, 2 V at 1.97–2.02 Å
Volume 100.6 Å³ per formula unit, formation energy -26.93 eV per formula unit

### LiV4OF11
Space group P1 (No. 1), 34 atoms in the conventional cell
Cell: a = 5.069 Å, b = 5.352 Å, c = 16.919 Å, α = 87.87 °, β = 81.59 °, γ = 62.09 °
Li ×1 at 0.4465 0.1816 0.9280; neighbours 5 F at 1.91–2.25 Å, 1 O at 1.96 Å
Li ×1 at 0.7008 0.0761 0.5503; neighbours 4 F at 1.89–2.22 Å, 1 O at 2.22 Å
V ×1 at 0.9776 0.0213 0.9994; neighbours 1 O at 1.82 Å, 5 F at 1.95–2.01 Å
V ×1 at 0.7471 0.5915 0.8787; neighbours 1 O at 1.80 Å, 5 F at 1.95–2.05 Å
V ×1 at 0.7571 0.1315 0.3720; neighbours 6 F at 1.90–2.00 Å
V ×1 at 0.5010 0.7592 0.2483; neighbours 6 F at 1.91–1.97 Å
V ×1 at 0.4973 0.2409 0.7497; neighbours 6 F at 1.90–1.99 Å
V ×1 at 0.2516 0.8568 0.6212; neighbours 1 O at 1.79 Å, 5 F at 1.96–2.02 Å
V ×1 at 0.0268 0.5040 0.5004; neighbours 1 O at 1.78 Å, 5 F at 1.95–2.04 Å
V ×1 at 0.2491 0.3884 0.1248; neighbours 6 F at 1.90–1.99 Å
O ×1 at 0.7476 0.3067 0.9389; neighbours 2 V at 1.80–1.82 Å, 1 Li at 1.96 Å
O ×1 at 0.1647 0.7176 0.5400; neighbours 2 V at 1.78 Å, 1 Li at 2.22 Å
F ×1 at 0.7864 0.8027 0.9636; neighbours 2 V at 1.95–1.99 Å, 1 Li at 2.09 Å
F ×1 at 0.7247 0.9324 0.8146; neighbours 2 V at 1.93–2.05 Å, 1 Li at 2.25 Å
F ×1 at 0.7601 0.8325 0.4400; neighbours 2 V at 1.93–2.00 Å, 1 Li at 2.22 Å
F ×1 at 0.6876 0.9704 0.2805; neighbours 2 V at 1.91–1.95 Å
F ×1 at 0.6915 0.6437 0.5895; neighbours 2 V at 1.97 Å
F ×1 at 0.6900 0.4484 0.7819; neighbours 2 V at 1.92–1.95 Å
F ×1 at 0.8233 0.2781 0.4703; neighbours 1 Li at 1.91 Å, 2 V at 2.00–2.04 Å
F ×1 at 0.8020 0.0993 0.6521; neighbours 1 Li at 1.89 Å, 2 V at 1.98–2.02 Å
F ×1 at 0.8222 0.5893 0.1572; neighbours 2 V at 1.91–1.96 Å
F ×1 at 0.3097 0.8512 0.9117; neighbours 2 V at 1.95–1.99 Å, 1 Li at 2.22 Å
F ×1 at 0.7371 0.4510 0.3132; neighbours 2 V at 1.91–1.94 Å
F ×1 at 0.2513 0.5645 0.6940; neighbours 2 V at 1.91–1.96 Å
F ×1 at 0.6778 0.1674 0.0949; neighbours 2 V at 1.92–1.95 Å
F ×1 at 0.1810 0.9225 0.3406; neighbours 2 V at 1.90–1.97 Å
F ×1 at 0.2001 0.3871 0.8487; neighbours 1 Li at 1.91 Å, 2 V at 1.99–2.02 Å
F ×1 at 0.3285 0.3374 0.4063; neighbours 2 V at 1.93–1.95 Å
F ×1 at 0.3155 0.5463 0.2182; neighbours 2 V at 1.91–1.96 Å
F ×1 at 0.3167 0.0315 0.7148; neighbours 2 V at 1.90–2.01 Å
F ×1 at 0.2859 0.1711 0.5623; neighbours 1 Li at 1.90 Å, 2 V at 1.99–2.02 Å
F ×1 at 0.2303 0.7014 0.0640; neighbours 2 V at 1.90–2.00 Å
F ×1 at 0.2627 0.0713 0.1860; neighbours 2 V at 1.93 Å
F ×1 at 0.1938 0.2321 0.0276; neighbours 1 Li at 1.91 Å, 2 V at 1.99–2.01 Å
Volume 200.5 Å³ per formula unit, formation energy -52.50 eV per formula unit

### LiV2OF5
Space group Cc (No. 9), 72 atoms in the conventional cell
Cell: a = 6.528 Å, b = 6.529 Å, c = 18.166 Å, β = 90.58 °
Li ×4 at 0.4966 0.4974 0.0014; neighbours 5 F at 1.98–2.05 Å, 1 O at 2.09 Å
Li ×4 at 0.9945 0.4969 0.7512; neighbours 5 F at 1.99–2.06 Å, 1 O at 2.09 Å
V ×4 at 0.9967 0.0192 0.8330; neighbours 1 O at 1.81 Å, 5 F at 1.96–2.03 Å
V ×4 at 0.4924 0.5025 0.6612; neighbours 1 O at 1.80 Å, 5 F at 1.96–2.03 Å
V ×4 at 0.0003 0.4882 0.9111; neighbours 1 O at 1.80 Å, 5 F at 1.96–2.05 Å
V ×4 at 0.0207 0.5015 0.5829; neighbours 1 O at 1.81 Å, 5 F at 1.96–2.03 Å
O ×4 at 0.2968 0.4997 0.5904; neighbours 2 V at 1.80 Å, 1 Li at 2.09 Å
O ×4 at 0.0007 0.7049 0.3402; neighbours 2 V at 1.80 Å, 1 Li at 2.09 Å
F ×4 at 0.2995 0.5054 0.9170; neighbours 2 V at 1.96–2.01 Å, 1 Li at 1.99 Å
F ×4 at 0.3049 0.4991 0.7496; neighbours 2 V at 1.96–2.03 Å, 1 Li at 2.03 Å
F ×4 at 0.9913 0.6851 0.9986; neighbours 2 V at 1.96–2.05 Å, 1 Li at 2.04 Å
F ×4 at 0.0082 0.6994 0.4987; neighbours 1 Li at 1.98 Å, 2 V at 2.00 Å
F ×4 at 0.9975 0.7081 0.8352; neighbours 2 V at 1.99–2.03 Å, 1 Li at 2.06 Å
F ×4 at 0.0015 0.6981 0.1667; neighbours 2 V at 1.96–2.01 Å, 1 Li at 2.00 Å
F ×4 at 0.0020 0.6992 0.6652; neighbours 2 V at 1.98 Å, 1 Li at 2.05 Å
F ×4 at 0.6899 0.4993 0.2477; neighbours 1 Li at 1.99 Å, 2 V at 2.01 Å
F ×4 at 0.7096 0.5090 0.5851; neighbours 2 V at 1.99–2.03 Å, 1 Li at 2.05 Å
F ×4 at 0.6966 0.5083 0.4149; neighbours 2 V at 1.98 Å, 1 Li at 2.05 Å
Volume 96.8 Å³ per formula unit, formation energy -27.43 eV per formula unit